Relaxed crystal structures (computed, ±0.03 eV per atom)

### AlP3NO10
Space group P2/c (No. 13), 30 atoms in the conventional cell
Cell: a = 7.644 Å, b = 4.937 Å, c = 11.586 Å, β = 112.63 °
Al ×2 at 0.5000 0.0000 0.0000; neighbours 6 O at 1.86–1.91 Å
P ×4 at 0.2669 0.5009 0.0211; neighbours 4 O at 1.48–1.61 Å
P ×2 at 0.5000 0.7655 0.7500; neighbours 4 O at 1.48–1.59 Å
N ×2 at 0.0000 0.9789 0.7500
O ×4 at 0.7078 0.2058 0.9936; neighbours 1 P at 1.48 Å, 1 Al at 1.91 Å
O ×4 at 0.9529 0.4151 0.5310; neighbours 1 O at 1.46 Å, 1 P at 1.61 Å
O ×4 at 0.3453 0.3060 0.9559; neighbours 1 P at 1.48 Å, 1 Al at 1.86 Å
O ×4 at 0.3390 0.5648 0.6664; neighbours 2 P at 1.59 Å
O ×4 at 0.4253 0.9180 0.8311; neighbours 1 P at 1.48 Å, 1 Al at 1.86 Å
Volume 201.8 Å³ per formula unit, formation energy -28.82 eV per formula unit

---

### Pr4AlSi5N7O7
Space group P1 (No. 1), 72 atoms in the conventional cell
Cell: a = 5.035 Å, b = 7.786 Å, c = 23.170 Å, α = 88.78 °, β = 89.48 °, γ = 89.78 °
Pr: neighbours 2 to 5 N at 2.33–2.94 Å, 3 to 6 O at 2.34–3.10 Å, 0 to 1 Si at 2.98 Å
Al: neighbours 1 to 4 O at 1.73–1.84 Å, 0 to 3 N at 1.77–1.86 Å
Si: neighbours 1 to 3 O at 1.62–1.77 Å, 1 to 3 N at 1.66–1.74 Å, 0 to 1 Pr at 2.98 Å
N: neighbours 1 to 2 Si at 1.66–1.74 Å, 2 Pr at 2.33–2.94 Å, 0 to 1 Al at 1.77–1.86 Å
O: neighbours 0 to 2 Si at 1.62–1.77 Å, 2 to 3 Pr at 2.34–3.10 Å, 0 to 1 Al at 1.73–1.84 Å
Volume 302.7 Å³ per formula unit, formation energy -59.01 eV per formula unit